AZn12 (I4/mmm), A = Sm, Tb, Dy, Ho, Er, Tm and Lu (calculated, machine-learned potential, ±5 kJ/mol per atom)

| compound | a (Å) | c (Å) | A–Zn distance (Å) | formation energy (kJ/mol) |
| --- | --- | --- | --- | --- |
| SmZn12 | 8.871 | 5.179 | 3.15 | -249 |
| TbZn12 | 8.831 | 5.175 | 3.13 | -239 |
| DyZn12 | 8.822 | 5.175 | 3.12 | -235 |
| HoZn12 | 8.814 | 5.171 | 3.12 | -232 |
| ErZn12 | 8.805 | 5.169 | 3.11 | -224 |
| TmZn12 | 8.802 | 5.166 | 3.11 | -217 |
| LuZn12 | 8.788 | 5.157 | 3.10 | -197 |

---

Crystal structures (±0.05 eV/atom)

### NaZnAlS3O12
Space group R3c (No. 161), 108 atoms in the conventional cell
Cell: a = 8.373 Å, c = 21.442 Å
Na ×6; neighbours 6 O at 2.43 Å
Al ×6; neighbours 6 O at 1.90–1.92 Å
Zn ×6; neighbours 6 O at 1.97–2.06 Å
S ×18; neighbours 4 O at 1.44–1.48 Å
O ×18; neighbours 1 S at 1.44 Å, 1 Zn at 1.97 Å
O ×18; neighbours 1 S at 1.48 Å, 1 Al at 1.90 Å
O ×18; neighbours 1 S at 1.45 Å, 1 Zn at 2.06 Å, 1 Na at 2.44 Å
O ×18; neighbours 1 S at 1.48 Å, 1 Al at 1.92 Å, 1 Na at 2.43 Å
Volume 217.0 Å³ per formula unit, formation energy -1.979 eV/atom

### Nd3Pd
Space group Immm (No. 71), 8 atoms in the conventional cell
Cell: a = 3.718 Å, b = 5.435 Å, c = 10.928 Å
Nd ×4; neighbours 4 Pd at 2.92–4.21 Å, 11 Nd at 3.43–4.51 Å
Nd ×2; neighbours 4 Pd at 3.29 Å, 10 Nd at 3.53–3.72 Å
Pd ×2; neighbours 12 Nd at 2.92–4.21 Å
Volume 110.4 Å³ per formula unit, formation energy -0.355 eV/atom

---

Mg2Zn3Al4 polymorphs (±7 meV/atom)

1) C2/m, 161.7 Å³ per formula unit, energy above the lowest 0 meV/atom
   Mg: 8 Al at 2.99–3.19 Å, 2 Mg at 3.40 Å
   Mg: 9 Zn at 2.95–3.20 Å, 3 Al at 3.23 Å, 3 Mg at 3.45 Å
   Al: 6 Zn at 2.58 Å, 6 Mg at 3.23 Å
   Al: 6 Al at 2.67 Å, 2 Mg at 3.14 Å
   Al: 5 Al at 2.64–2.84 Å, 2 Zn at 2.65–2.75 Å, 2 Mg at 3.02–3.19 Å
   Al: 3 Zn at 2.63–2.95 Å, 5 Al at 2.67–2.79 Å, 3 Mg at 2.99–3.01 Å
   Zn: 3 Al at 2.59–2.75 Å, 4 Zn at 2.61–2.88 Å, 3 Mg at 3.04–3.20 Å
   Zn: 4 Al at 2.58–2.95 Å, 4 Zn at 2.61–2.88 Å, 3 Mg at 2.95–2.99 Å
2) P6_3/mmc, 158.3 Å³ per formula unit, energy above the lowest 2 meV/atom
   Mg: 7 Al at 2.97–3.10 Å, 6 Zn at 2.97 Å, 1 Mg at 3.15 Å
   Al: 3 Al at 2.93 Å, 4 Mg at 2.97–3.10 Å, 3 Zn at 3.02 Å
   Al: 4 Al at 2.58–2.93 Å, 3 Zn at 2.74 Å, 3 Mg at 3.00 Å
   Zn: 4 Zn at 2.50–2.55 Å, 4 Al at 2.74–3.02 Å, 4 Mg at 2.97 Å

---

LiZn2Al4O8 polymorphs (±10 kJ/mol)

A) P-1, 137.2 Å³ per formula unit, energy above the lowest 0.0 kJ/mol; a = 5.602 Å, b = 5.615 Å, c = 5.812 Å, α = 63.0 °, β = 63.6 °, γ = 61.7 °
   Li: 6 O at 1.96–2.05 Å
   Al: 4 to 6 O at 1.82–2.05 Å
   Zn: 6 O at 2.01–2.19 Å
   O: 2 to 3 Al at 1.82–2.05 Å, 1 to 2 Zn at 2.01–2.19 Å, 0 to 1 Li at 1.96–2.05 Å
B) C2/m, 137.2 Å³ per formula unit, energy above the lowest 30.0 kJ/mol; a = 9.619 Å, b = 5.755 Å, c = 5.826 Å, β = 121.7 °
   Li: 6 O at 2.11–2.15 Å
   Al: 4 to 6 O at 1.77–1.99 Å
   Zn: 6 O at 1.96–2.21 Å
   O: 2 to 3 Al at 1.77–1.99 Å, 0 to 1 Li at 2.11–2.15 Å, 1 to 2 Zn at 1.96–2.21 Å
C) Imm2, 142.9 Å³ per formula unit, energy above the lowest 30.4 kJ/mol; a = 5.701 Å, b = 5.745 Å, c = 8.726 Å
   Li: 4 O at 1.87–1.95 Å
   Al: 4 to 6 O at 1.79–2.06 Å
   Zn: 5 O at 1.97–2.12 Å
   O: 2 to 3 Al at 1.79–2.06 Å, 0 to 1 Li at 1.87–1.95 Å, 0 to 2 Zn at 1.97–2.12 Å

---

R2ZnAl (Fm-3m), R = Sm, Gd, Dy, Ho and Er (±0.05 eV per atom)

compound,a (Å),volume per formula unit (Å³),formation energy (eV per formula unit)
Sm2ZnAl,7.252,95.4,-1.63
Gd2ZnAl,7.209,93.7,-1.61
Dy2ZnAl,7.110,89.8,-1.73
Ho2ZnAl,7.076,88.6,-1.77
Er2ZnAl,7.047,87.5,-1.73

---

ZnAl2S4 polymorphs (±5 kJ/mol)

1) Fd-3m, 124.2 Å³ per formula unit, energy above the lowest 0.0 kJ/mol
   Al: 6 S at 2.40 Å
   Zn: 4 S at 2.33 Å
   S: 1 Zn at 2.33 Å, 3 Al at 2.40 Å
2) Pm, 143.7 Å³ per formula unit, energy above the lowest 52.9 kJ/mol
   Al: 4 S at 2.17–2.33 Å
   Al: 4 S at 2.16–2.36 Å
   Zn: 4 S at 2.32–2.37 Å
   S: 2 Al at 2.27 Å, 1 Zn at 2.32 Å
   S: 2 Al at 2.16 Å
   S: 2 Al at 2.33–2.36 Å, 2 Zn at 2.37 Å
   S: 2 Al at 2.28 Å, 1 Zn at 2.32 Å
3) P3m1, 134.8 Å³ per formula unit, energy above the lowest 92.6 kJ/mol
   Al: 4 S at 2.23–2.27 Å
   Al: 6 S at 2.39–2.52 Å
   Zn: 4 S at 2.24–2.55 Å
   S: 3 Al at 2.27 Å
   S: 3 Al at 2.39 Å, 1 Zn at 2.55 Å
   S: 4 Al at 2.23–2.52 Å
   S: 3 Zn at 2.24 Å

---

ZnAl2O4 polymorphs (±7 meV/atom)

A) Imma, 65.6 Å³ per formula unit, relative energy 129 meV/atom
   Al: 4 O at 1.78–1.82 Å
   Al: 6 O at 1.88–1.95 Å
   Zn: 6 O at 2.03–2.08 Å
   O: 2 Al at 1.78–1.88 Å, 2 Zn at 2.03 Å
   O: 3 Al at 1.82–1.95 Å, 1 Zn at 2.08 Å
B) Fd-3m, 65.4 Å³ per formula unit, relative energy 0 meV/atom
   Al: 6 O at 1.91 Å
   Zn: 4 O at 1.94 Å
   O: 3 Al at 1.91 Å, 1 Zn at 1.94 Å

---

LiZn2Al polymorphs (±0.6 kcal/mol)

a) Fm-3m, 59.8 Å³ per formula unit, energy above the lowest 0.0 kcal/mol; a = 6.209 Å
   Li (0.500, 0.500, 0.000): 8 Zn at 2.69 Å, 6 Al at 3.10 Å
   Al (0.000, 0.000, 0.500): 8 Zn at 2.69 Å, 6 Li at 3.10 Å
   Zn (0.750, 0.750, 0.250): 4 Al at 2.69 Å, 4 Li at 2.69 Å
b) F222, 59.5 Å³ per formula unit, energy above the lowest 3.0 kcal/mol; a = 5.899 Å, b = 6.327 Å, c = 6.374 Å
   Li (0.250, 0.750, 0.250): 6 Zn at 2.69–2.95 Å, 4 Al at 2.69 Å
   Al (0.000, 0.500, 0.000): 6 Zn at 2.69–2.95 Å, 4 Li at 2.69 Å
   Zn (0.750, 0.750, 0.250): 4 Al at 2.69 Å, 4 Zn at 2.69 Å, 2 Li at 2.95 Å
   Zn (0.500, 0.500, 0.000): 4 Li at 2.69 Å, 4 Zn at 2.69 Å, 2 Al at 2.95 Å